Relaxed crystal structures (computed, from a machine-learned potential, ±3 kJ/mol per atom)

### Li2CuV2P3O12
Space group P1 (No. 1), 40 atoms in the conventional cell
Cell: a = 8.484 Å, b = 8.522 Å, c = 8.526 Å, α = 118.94 °, β = 90.10 °, γ = 119.63 °
Li ×1 at 0.2416 0.5146 0.1327; neighbours 5 O at 2.01–2.29 Å
Li ×1 at 0.7600 0.4981 0.8945; neighbours 5 O at 2.03–2.25 Å
Li ×1 at 0.2097 0.1219 0.2040; neighbours 4 O at 2.01–2.27 Å
Li ×1 at 0.3083 0.8697 0.5645; neighbours 4 O at 1.96–2.22 Å
V ×1 at 0.8539 0.2880 0.1470; neighbours 6 O at 1.96–2.06 Å
V ×1 at 0.6343 0.7109 0.3701; neighbours 6 O at 1.93–2.05 Å
V ×1 at 0.3590 0.2865 0.6513; neighbours 6 O at 1.93–2.05 Å
V ×1 at 0.1456 0.7075 0.8716; neighbours 6 O at 1.96–2.06 Å
Cu ×1 at 0.9385 0.9508 0.8509; neighbours 2 O at 1.89 Å
Cu ×1 at 0.6138 0.0841 0.4308; neighbours 3 O at 1.93–2.31 Å
P ×1 at 0.9461 0.2167 0.7464; neighbours 4 O at 1.50–1.58 Å
P ×1 at 0.5412 0.7732 0.0313; neighbours 4 O at 1.51–1.56 Å
P ×1 at 0.2397 0.4852 0.4570; neighbours 4 O at 1.53–1.55 Å
P ×1 at 0.7534 0.5114 0.5556; neighbours 4 O at 1.51–1.56 Å
P ×1 at 0.4573 0.2238 0.9842; neighbours 4 O at 1.53–1.54 Å
P ×1 at 0.0476 0.7821 0.2685; neighbours 4 O at 1.50–1.55 Å
O ×1 at 0.8733 0.7638 0.3211; neighbours 1 P at 1.50 Å, 1 V at 1.94 Å
O ×1 at 0.6756 0.6260 0.5312; neighbours 1 P at 1.51 Å, 1 V at 1.93 Å
O ×1 at 0.9667 0.2146 0.9290; neighbours 1 P at 1.58 Å, 1 Cu at 1.89 Å, 1 V at 2.06 Å, 1 Li at 2.19 Å
O ×1 at 0.4428 0.4090 0.1303; neighbours 1 P at 1.53 Å, 1 V at 2.05 Å, 1 Li at 2.29 Å
O ×1 at 0.9432 0.4146 0.7994; neighbours 1 P at 1.53 Å, 1 V at 1.96 Å, 1 Li at 2.03 Å
O ×1 at 0.7567 0.0160 0.5986; neighbours 1 P at 1.51 Å, 1 V at 2.01 Å, 1 Cu at 2.31 Å
O ×1 at 0.6685 0.9730 0.0281; neighbours 1 P at 1.51 Å, 1 V at 1.97 Å
O ×1 at 0.6047 0.8341 0.2352; neighbours 1 P at 1.56 Å, 1 Cu at 1.93 Å, 1 V at 1.98 Å
O ×1 at 0.8041 0.3925 0.3892; neighbours 1 P at 1.51 Å, 1 V at 1.96 Å
O ×1 at 0.3846 0.6579 0.4213; neighbours 1 P at 1.55 Å, 1 V at 2.03 Å, 2 Li at 2.05–2.15 Å
O ×1 at 0.9275 0.6907 0.7409; neighbours 1 P at 1.56 Å, 1 Cu at 1.89 Å, 1 V at 2.06 Å
O ×1 at 0.6655 0.2969 0.0142; neighbours 1 P at 1.53 Å, 1 V at 2.01 Å, 1 Li at 2.23 Å
O ×1 at 0.3304 0.6943 0.9965; neighbours 1 P at 1.53 Å, 1 V at 1.97 Å, 1 Li at 2.20 Å
O ×1 at 0.0675 0.3031 0.2760; neighbours 1 P at 1.54 Å, 1 V at 2.03 Å, 1 Li at 2.27 Å
O ×1 at 0.6072 0.3376 0.5914; neighbours 1 P at 1.56 Å, 1 Cu at 1.95 Å, 1 V at 2.05 Å, 1 Li at 2.25 Å
O ×1 at 0.1992 0.6182 0.6290; neighbours 1 P at 1.53 Å, 1 V at 1.97 Å, 1 Li at 2.22 Å
O ×1 at 0.3821 0.1538 0.7810; neighbours 1 P at 1.54 Å, 1 Li at 1.96 Å, 1 V at 1.99 Å
O ×1 at 0.3281 0.0303 0.9994; neighbours 1 P at 1.54 Å, 1 V at 2.01 Å, 1 Li at 2.03 Å
O ×1 at 0.2352 0.9775 0.4280; neighbours 1 P at 1.53 Å, 1 V at 2.02 Å, 1 Li at 2.04 Å
O ×1 at 0.0511 0.5852 0.2200; neighbours 1 P at 1.54 Å, 1 V at 1.97 Å, 1 Li at 2.01 Å
O ×1 at 0.5553 0.5858 0.8906; neighbours 1 P at 1.53 Å, 1 V at 2.05 Å, 1 Li at 2.21 Å
O ×1 at 0.0472 0.8013 0.0967; neighbours 1 P at 1.55 Å, 2 Li at 2.01–2.24 Å, 1 V at 2.05 Å
O ×1 at 0.3162 0.3669 0.4821; neighbours 1 P at 1.53 Å, 1 V at 1.97 Å, 1 Li at 2.03 Å
O ×1 at 0.1175 0.2325 0.6875; neighbours 1 P at 1.50 Å, 1 V at 1.93 Å
Volume 222.4 Å³ per formula unit, formation energy -4738 kJ/mol

### Cs2HgGaI6
Space group Fm-3m (No. 225), 40 atoms in the conventional cell
Cell: a = 11.632 Å
Cs ×8 at 0.2500 0.7500 0.2500; neighbours 12 I at 4.11 Å
Ga ×4 at 0.0000 0.5000 0.5000; neighbours 6 I at 2.83 Å
Hg ×4 at 0.5000 0.5000 0.5000; neighbours 6 I at 2.99 Å
I ×24 at 0.2430 0.0000 0.0000; neighbours 1 Ga at 2.83 Å, 1 Hg at 2.99 Å, 4 Cs at 4.11 Å
Volume 393.4 Å³ per formula unit, formation energy -929 kJ/mol

### Na4ZnSn3P6O24
Space group P1 (No. 1), 114 atoms in the conventional cell
Cell: a = 8.686 Å, b = 8.688 Å, c = 21.953 Å, α = 89.88 °, β = 89.99 °, γ = 60.24 °
Na: neighbours 6 to 8 O at 2.23–2.97 Å
Zn: neighbours 5 to 6 O at 1.97–2.23 Å
Sn: neighbours 6 O at 1.98–2.07 Å
P: neighbours 4 O at 1.49–1.57 Å
O: neighbours 1 P at 1.49–1.57 Å, 0 to 1 Zn at 1.97–2.23 Å, 0 to 3 Na at 2.23–2.97 Å, 0 to 1 Sn at 1.98–2.07 Å
Volume 479.4 Å³ per formula unit, formation energy -8791 kJ/mol

---

Relaxed crystal structures (±1.2 kcal/mol per atom)

### Tb3MoB7
Space group Cmcm (No. 63), 44 atoms in the conventional cell
Cell: a = 3.462 Å, b = 15.999 Å, c = 9.445 Å
Tb ×4; neighbours 11 B at 2.65–3.40 Å, 1 Mo at 3.05 Å, 8 Tb at 3.45–3.67 Å
Tb ×8; neighbours 11 B at 2.65–2.74 Å, 2 Mo at 3.06–3.12 Å, 7 Tb at 3.45–3.67 Å
B ×8; neighbours 3 B at 1.81–1.90 Å, 2 Mo at 2.35 Å, 4 Tb at 2.65–2.68 Å
B ×8; neighbours 3 B at 1.84–1.97 Å, 6 Tb at 2.67–2.74 Å
B ×8; neighbours 3 B at 1.84–1.93 Å, 2 Mo at 2.37 Å, 4 Tb at 2.65 Å
B ×4; neighbours 2 B at 1.81 Å, 2 Mo at 2.33 Å, 5 Tb at 2.68–3.40 Å
Mo ×4; neighbours 10 B at 2.33–2.37 Å, 5 Tb at 3.05–3.12 Å, 2 Mo at 3.46 Å
Volume 130.8 Å³ per formula unit, formation energy -159 kcal/mol

### PrN3O15
Space group P-1 (No. 2), 38 atoms in the conventional cell
Cell: a = 4.773 Å, b = 11.392 Å, c = 11.667 Å, α = 69.39 °, β = 83.22 °, γ = 82.55 °
Pr ×2; neighbours 10 O at 2.44–2.70 Å
N ×2; neighbours 3 O at 1.19–1.32 Å
N ×2; neighbours 3 O at 1.19–1.29 Å
N ×2; neighbours 1 N at 1.18 Å, 1 O at 1.21 Å
O ×2; neighbours 1 N at 1.32 Å, 2 Pr at 2.48–2.51 Å
O ×2; neighbours 1 N at 1.26 Å, 1 Pr at 2.54 Å
O ×2; neighbours 1 N at 1.19 Å
O ×2; neighbours 1 N at 1.29 Å, 1 Pr at 2.45 Å
O ×2; neighbours 1 N at 1.28 Å, 1 Pr at 2.44 Å
O ×2; neighbours 1 N at 1.19 Å
O ×2; neighbours 1 O at 1.21 Å
O ×2; neighbours 1 O at 1.21 Å
O ×2; neighbours 1 O at 1.21 Å
O ×2; neighbours 1 O at 1.34 Å, 2 Pr at 2.47 Å
O ×2; neighbours 1 O at 1.21 Å
O ×2; neighbours 1 N at 1.21 Å, 1 Pr at 2.70 Å
O ×2; neighbours 1 O at 1.34 Å, 2 Pr at 2.50–2.54 Å
O ×2; neighbours 1 O at 1.21 Å
O ×2; neighbours 1 O at 1.21 Å
Volume 293.5 Å³ per formula unit, formation energy -228 kcal/mol

### KFe2Mo2O10
Space group P-1 (No. 2), 15 atoms in the conventional cell
Cell: a = 5.659 Å, b = 5.775 Å, c = 8.355 Å, α = 91.84 °, β = 109.28 °, γ = 118.21 °
K ×1; neighbours 8 O at 2.69–3.51 Å
Fe ×1; neighbours 6 O at 1.91–2.07 Å
Fe ×1; neighbours 6 O at 1.76–2.05 Å
Mo ×2; neighbours 4 O at 1.71–1.86 Å
O ×2; neighbours 2 Fe at 1.76–1.91 Å
O ×2; neighbours 1 Mo at 1.76 Å, 1 Fe at 2.07 Å, 1 K at 2.70 Å
O ×2; neighbours 1 Mo at 1.77 Å, 1 Fe at 2.04 Å, 1 K at 2.69 Å
O ×2; neighbours 1 Mo at 1.71 Å, 2 K at 2.94–3.51 Å
O ×2; neighbours 1 Mo at 1.86 Å, 2 Fe at 2.05–2.07 Å
Volume 221.2 Å³ per formula unit, formation energy -607 kcal/mol

### LaVSb3
Space group Pbcm (No. 57), 20 atoms in the conventional cell
Cell: a = 13.336 Å, b = 6.220 Å, c = 6.033 Å
La ×4; neighbours 9 Sb at 3.27–3.39 Å, 2 V at 3.66 Å, 4 La at 4.31–4.36 Å
V ×4; neighbours 6 Sb at 2.71–2.74 Å, 2 V at 3.02 Å, 2 La at 3.66 Å
Sb ×4; neighbours 4 Sb at 3.02–3.11 Å, 4 La at 3.33 Å
Sb ×4; neighbours 4 V at 2.71 Å, 1 Sb at 3.12 Å, 1 La at 3.31 Å
Sb ×4; neighbours 2 V at 2.74 Å, 1 Sb at 3.12 Å, 4 La at 3.27–3.39 Å
Volume 125.1 Å³ per formula unit, formation energy -82 kcal/mol

### BaMg14V
Space group P-6m2 (No. 187), 16 atoms in the conventional cell
Cell: a = 6.567 Å, c = 10.395 Å
Ba ×1; neighbours 12 Mg at 3.28–3.40 Å
Mg ×3; neighbours 10 Mg at 3.05–3.37 Å, 2 V at 3.28 Å
Mg ×3; neighbours 10 Mg at 3.11–3.46 Å, 2 Ba at 3.28 Å
Mg ×6; neighbours 1 V at 3.04 Å, 10 Mg at 3.05–3.37 Å, 1 Ba at 3.40 Å
Mg ×2; neighbours 12 Mg at 3.17–3.30 Å
V ×1; neighbours 12 Mg at 3.04–3.28 Å
Volume 388.2 Å³ per formula unit, formation energy 58 kcal/mol
Same arrangement of atoms: NaCaMg14, SrMg14Mn, Mg14YHf, Mg14LaCo

### RbMg14WO16
Space group Pmm2 (No. 25), 32 atoms in the conventional cell
Cell: a = 4.269 Å, b = 8.564 Å, c = 8.848 Å
Rb ×1; neighbours 10 O at 2.25–3.56 Å
Mg ×1; neighbours 6 O at 1.88–2.17 Å
Mg ×1; neighbours 6 O at 1.89–2.29 Å
Mg ×1; neighbours 5 O at 2.02–2.14 Å
Mg ×1; neighbours 6 O at 1.89–2.22 Å
Mg ×1; neighbours 6 O at 2.09–2.28 Å
Mg ×1; neighbours 6 O at 2.07–2.35 Å
Mg ×2; neighbours 6 O at 2.13–2.33 Å
Mg ×2; neighbours 6 O at 2.09–2.25 Å
Mg ×2; neighbours 6 O at 2.13–2.32 Å
Mg ×2; neighbours 6 O at 2.10–2.26 Å
W ×1; neighbours 6 O at 2.11–2.17 Å
O ×2; neighbours 5 Mg at 1.89–2.32 Å, 1 Rb at 2.42 Å
O ×2; neighbours 1 W at 2.11 Å, 5 Mg at 2.14–2.26 Å
O ×2; neighbours 6 Mg at 2.11–2.33 Å, 2 Rb at 3.56 Å
O ×2; neighbours 6 Mg at 2.07–2.22 Å
O ×1; neighbours 3 Mg at 1.89–2.13 Å, 2 Rb at 2.25 Å
O ×1; neighbours 6 Mg at 2.02–2.13 Å
O ×1; neighbours 6 Mg at 2.09–2.17 Å
O ×1; neighbours 2 W at 2.14 Å, 4 Mg at 2.18–2.35 Å
O ×1; neighbours 5 Mg at 1.88–2.16 Å, 1 Rb at 2.35 Å
O ×1; neighbours 5 Mg at 1.91–2.14 Å, 1 Rb at 2.71 Å
O ×1; neighbours 5 Mg at 2.14–2.29 Å, 1 W at 2.17 Å
O ×1; neighbours 1 W at 2.13 Å, 5 Mg at 2.14–2.26 Å
Volume 323.5 Å³ per formula unit, formation energy -1976 kcal/mol

### PrNiSb
Space group P-6m2 (No. 187), 3 atoms in the conventional cell
Cell: a = 4.336 Å, c = 4.134 Å
Pr ×1; neighbours 6 Sb at 3.25 Å, 6 Ni at 3.25 Å, 8 Pr at 4.13–4.34 Å
Ni ×1; neighbours 3 Sb at 2.50 Å, 6 Pr at 3.25 Å
Sb ×1; neighbours 3 Ni at 2.50 Å, 6 Pr at 3.25 Å
Volume 67.3 Å³ per formula unit, formation energy -68 kcal/mol
Same arrangement of atoms: UAuSi, NdAlSi, HoCuSi, CeNiSb

### Ni6Nb6O
Space group Fd-3m (No. 227), 104 atoms in the conventional cell
Cell: a = 11.119 Å
Nb ×48; neighbours 1 O at 2.23 Å, 6 Ni at 2.67–2.76 Å, 4 Nb at 2.89 Å
Ni ×32; neighbours 6 Ni at 2.40–2.57 Å, 6 Nb at 2.67–2.74 Å
Ni ×16; neighbours 6 Ni at 2.40 Å, 6 Nb at 2.76 Å
O ×8; neighbours 6 Nb at 2.23 Å
Volume 171.8 Å³ per formula unit, formation energy -165 kcal/mol